Crystal structures of LiCoCuO4 (computed, machine-learned potential, ±1.1 kcal/mol)

1) P-1, 65.6 Å³ per formula unit, energy above the lowest 0.0 kcal/mol; a = 5.551 Å, b = 5.677 Å, c = 5.681 Å, α = 118.8 °, β = 90.1 °, γ = 118.7 °
   Li: 6 O at 2.01–2.25 Å
   Co: 6 O at 1.82–1.92 Å
   Cu: 6 O at 1.84–2.24 Å
   O: 1 to 2 Cu at 1.84–2.24 Å, 1 to 2 Co at 1.82–1.92 Å, 1 to 2 Li at 2.01–2.25 Å
2) P2/m, 65.6 Å³ per formula unit, energy above the lowest 2.9 kcal/mol; a = 4.890 Å, b = 2.820 Å, c = 5.145 Å, β = 112.3 °
   Li: 6 O at 2.08–2.31 Å
   Co: 6 O at 1.87–1.90 Å
   Cu: 6 O at 1.90–1.99 Å
   O: 1 to 2 Co at 1.87–1.90 Å, 1 to 2 Cu at 1.90–1.99 Å, 1 to 2 Li at 2.08–2.31 Å

Crystal structures of LiCoFeO4 (±5 kJ/mol)

A) Imma, 63.5 Å³ per formula unit, relative energy 0.0 kJ/mol; a = 5.671 Å, b = 5.684 Å, c = 7.875 Å
   Li (0.500, 0.750, 0.628): 4 O at 1.90 Å
   Fe (0.000, 0.500, 0.500): 6 O at 1.86–1.90 Å
   Co (0.750, 0.250, 0.750): 6 O at 1.90 Å
   O (0.000, 0.473, 0.736): 1 Fe at 1.86 Å, 2 Co at 1.90 Å, 1 Li at 1.91 Å
   O (0.222, 0.250, 0.508): 2 Fe at 1.90 Å, 1 Li at 1.90 Å, 1 Co at 1.91 Å

B) P4_322, 64.9 Å³ per formula unit, relative energy 50.0 kJ/mol; a = 5.689 Å, c = 8.024 Å
   Li (0.500, 0.742, 0.000): 6 O at 1.98–2.06 Å
   Fe (0.752, 0.752, 0.625): 4 O at 1.83–1.88 Å
   Co (0.744, 0.000, 0.250): 6 O at 1.83–1.91 Å
   O (0.522, 0.769, 0.256): 1 Co at 1.83 Å, 1 Fe at 1.83 Å, 2 Li at 1.98–2.06 Å
   O (0.766, 0.983, 0.016): 1 Fe at 1.88 Å, 2 Co at 1.89–1.91 Å, 1 Li at 2.05 Å

C) Imma, 67.3 Å³ per formula unit, relative energy 56.0 kJ/mol; a = 5.698 Å, b = 5.831 Å, c = 8.107 Å
   Li (0.500, 0.500, 0.000): 6 O at 2.06–2.09 Å
   Fe (0.500, 0.000, 0.500): 6 O at 2.00–2.02 Å
   Co (0.750, 0.250, 0.250): 6 O at 1.88 Å
   O (0.500, 0.461, 0.253): 2 Co at 1.88 Å, 1 Fe at 2.02 Å, 1 Li at 2.06 Å
   O (0.739, 0.250, 0.481): 1 Co at 1.88 Å, 2 Fe at 2.00 Å, 2 Li at 2.09 Å

Crystal structures of LiCoGa2 (±7 meV/atom)

1) Fm-3m, 49.9 Å³ per formula unit, relative energy 0 meV/atom; a = 5.844 Å
   Li (0.000, 0.000, 0.500): 8 Ga at 2.53 Å, 6 Co at 2.92 Å
   Ga (0.250, 0.750, 0.250): 4 Co at 2.53 Å, 4 Li at 2.53 Å, 6 Ga at 2.92 Å
   Co (0.000, 0.000, 0.000): 8 Ga at 2.53 Å, 6 Li at 2.92 Å
2) Imm2, 54.1 Å³ per formula unit, relative energy 158 meV/atom; a = 2.874 Å, b = 7.683 Å, c = 4.902 Å
   Li (0.500, 0.000, 0.299): 6 Ga at 2.54–2.60 Å, 4 Co at 2.60–3.09 Å, 2 Li at 2.87 Å
   Ga (0.500, 0.230, 0.671): 3 Co at 2.45–2.59 Å, 3 Li at 2.54–2.60 Å, 6 Ga at 2.86–2.87 Å
   Co (0.000, 0.000, 0.857): 6 Ga at 2.45–2.59 Å, 4 Li at 2.60–3.09 Å, 2 Co at 2.87 Å